Crystal structures (calculated, machine-learned potential, ±3 kJ/mol per atom)

NaZrNbSi2SO12
Space group Cc (No. 9), 72 atoms in the conventional cell
Cell: a = 15.350 Å, b = 8.816 Å, c = 9.069 Å, β = 124.66 °
Na ×4 at 0.2566 0.2252 0.4994
Zr ×4 at 0.1056 0.2364 0.0729
Nb ×4 at 0.3877 0.2498 0.9303
Si ×4 at 0.4949 0.4568 0.7522
Si ×4 at 0.3575 0.8968 0.7524
S ×4 at 0.1444 0.3876 0.7471
O ×4 at 0.5687 0.5542 0.9301
O ×4 at 0.4709 0.8452 0.9168
O ×4 at 0.6550 0.8494 0.9116
O ×4 at 0.9306 0.9249 0.0798
O ×4 at 0.0441 0.6668 0.0866
O ×4 at 0.8509 0.6401 0.0663
O ×4 at 0.0726 0.1568 0.2405
O ×4 at 0.1567 0.4499 0.2402
O ×4 at 0.2642 0.1868 0.2494
O ×4 at 0.4094 0.3590 0.7645
O ×4 at 0.3505 0.0810 0.7663
O ×4 at 0.2295 0.3101 0.7436
Volume 252.4 Å³ per formula unit, formation energy -4760 kJ/mol

Na4Zr2Nb2Si5SO24
Space group P1 (No. 1), 114 atoms in the conventional cell
Cell: a = 8.906 Å, b = 8.920 Å, c = 22.350 Å, α = 89.20 °, β = 89.36 °, γ = 60.06 °
Na: neighbours 5 to 8 O at 2.29–3.01 Å
Zr: neighbours 6 O at 1.96–2.31 Å
Nb: neighbours 6 O at 1.86–2.24 Å
Si: neighbours 4 O at 1.58–1.67 Å
S: neighbours 4 O at 1.45–1.48 Å
O: neighbours 0 to 1 Si at 1.58–1.67 Å, 0 to 1 Zr at 1.96–2.31 Å, 0 to 3 Na at 2.29–3.01 Å, 0 to 1 Nb at 1.86–2.24 Å, 0 to 1 S at 1.45–1.48 Å
Volume 512.8 Å³ per formula unit, formation energy -10580 kJ/mol

Na2Zr4Nb4Si7S5O48
Space group P1 (No. 1), 210 atoms in the conventional cell
Cell: a = 8.805 Å, b = 15.287 Å, c = 22.640 Å, α = 91.10 °, β = 90.01 °, γ = 90.00 °
Na: neighbours 5 to 6 O at 2.29–3.03 Å
Zr: neighbours 6 O at 1.92–2.28 Å
Nb: neighbours 6 O at 1.81–2.31 Å
Si: neighbours 4 O at 1.57–1.69 Å
S: neighbours 4 O at 1.44–1.50 Å
O: neighbours 0 to 1 Si at 1.57–1.69 Å, 0 to 1 Zr at 1.92–2.28 Å, 0 to 2 Na at 2.29–3.03 Å, 0 to 1 Nb at 1.81–2.31 Å, 0 to 1 S at 1.44–1.50 Å
Volume 1015.5 Å³ per formula unit, formation energy -18000 kJ/mol

Na3Zn5NbS9O36
Space group P3c1 (No. 158), 108 atoms in the conventional cell
Cell: a = 8.553 Å, c = 21.873 Å
Na ×2 at 0.0000 0.0000 0.5001
Na ×2 at 0.6667 0.3333 0.8311
Na ×2 at 0.3333 0.6667 0.1621
Nb ×2 at 0.3333 0.6667 0.3143
Zn ×2 at 0.0000 0.0000 0.3516
Zn ×2 at 0.0000 0.0000 0.6418
Zn ×2 at 0.6667 0.3333 0.6771
Zn ×2 at 0.6667 0.3333 0.9856
Zn ×2 at 0.3333 0.6667 0.0265
S ×6 at 0.2968 0.0064 0.2510
S ×6 at 0.9643 0.3290 0.5816
S ×6 at 0.6298 0.6663 0.9198
O ×6 at 0.2172 0.0214 0.3078
O ×6 at 0.7870 0.9728 0.6978
O ×6 at 0.8560 0.3028 0.6362
O ×6 at 0.4446 0.3079 0.0251
O ×6 at 0.5369 0.6765 0.9728
O ×6 at 0.1455 0.6664 0.3629
O ×6 at 0.0185 0.8255 0.4148
O ×6 at 0.0221 0.1933 0.5808
O ×6 at 0.6765 0.1563 0.7460
O ×6 at 0.6337 0.4994 0.9144
O ×6 at 0.3860 0.5109 0.0849
O ×6 at 0.3165 0.8371 0.2573
Volume 692.9 Å³ per formula unit, formation energy -9412 kJ/mol
Same arrangement of atoms: Na3Ca5TaS9O36

NaSrNbSbO6
Space group F-43m (No. 216), 40 atoms in the conventional cell
Cell: a = 8.099 Å
Na ×4 at 0.2500 0.7500 0.7500
Sr ×4 at 0.2500 0.2500 0.7500
Nb ×4 at 0.5000 0.0000 0.0000
Sb ×4 at 0.5000 0.0000 0.5000
O ×24 at 0.2434 0.0000 0.5000
Volume 132.8 Å³ per formula unit, formation energy -2288 kJ/mol
Same arrangement of atoms: BaInHfTiO6, CaTbEuNbO6, EuHfZrSnO6, SrCaSmMnO6

Na14Sc3Nb5Si12O48
Space group P1 (No. 1), 246 atoms in the conventional cell
Cell: a = 9.010 Å, b = 15.612 Å, c = 21.784 Å, α = 90.33 °, β = 90.08 °, γ = 90.00 °
Na: neighbours 6 to 8 O at 2.31–3.05 Å
Sc: neighbours 6 O at 2.00–2.20 Å
Nb: neighbours 6 O at 1.89–2.07 Å
Si: neighbours 4 O at 1.57–1.69 Å
O: neighbours 1 Si at 1.57–1.69 Å, 0 to 1 Nb at 1.89–2.07 Å, 0 to 3 Na at 2.31–3.05 Å, 0 to 1 Sc at 2.00–2.20 Å
Volume 1021.4 Å³ per formula unit, formation energy -23249 kJ/mol